# Crystal structures (computed, from a machine-learned potential, ±0.05 eV/atom)

MgCuPdO2
Space group Imm2 (No. 44), 10 atoms in the conventional cell
Cell: a = 2.824 Å, b = 2.846 Å, c = 15.138 Å
Mg ×2 at 0.0000 0.5000 0.3534; neighbours 4 O at 2.05 Å
Cu ×2 at 0.5000 0.0000 0.1952; neighbours 3 O at 1.92–1.94 Å
Pd ×2 at 0.0000 0.5000 0.0142; neighbours 2 O at 2.03 Å
O ×2 at 0.5000 0.0000 0.3235; neighbours 1 Cu at 1.94 Å, 4 Mg at 2.05 Å
O ×2 at 0.0000 0.0000 0.1095; neighbours 2 Cu at 1.92 Å, 2 Pd at 2.03 Å
Volume 60.8 Å³ per formula unit, formation energy -1.001 eV/atom

Si3CCl7
Space group C2/c (No. 15), 88 atoms in the conventional cell
Cell: a = 15.456 Å, b = 8.431 Å, c = 16.900 Å, β = 102.73 °
Si ×8 at 0.8704 0.4915 0.0864; neighbours 1 C at 1.84 Å, 3 Cl at 2.02 Å
Si ×8 at 0.5446 0.6855 0.3162; neighbours 1 C at 1.91 Å, 2 Cl at 2.03 Å, 1 Si at 2.36 Å
Si ×8 at 0.9319 0.5294 0.7808; neighbours 2 C at 1.90 Å, 2 Cl at 2.01 Å, 1 Si at 2.54 Å
C ×8 at 0.9483 0.5890 0.6761; neighbours 4 Si at 1.84–1.91 Å
Cl ×8 at 0.9031 0.2961 0.7859; neighbours 1 Si at 2.02 Å
Cl ×8 at 0.6615 0.8526 0.1765; neighbours 1 Si at 2.01 Å
Cl ×8 at 0.8339 0.0852 0.1706; neighbours 1 Si at 2.03 Å
Cl ×8 at 0.5127 0.5773 0.1008; neighbours 1 Si at 2.03 Å
Cl ×8 at 0.9003 0.7151 0.0589; neighbours 1 Si at 2.02 Å
Cl ×8 at 0.7468 0.4950 0.1096; neighbours 1 Si at 2.03 Å
Cl ×8 at 0.8674 0.3536 0.9878; neighbours 1 Si at 2.02 Å
Volume 268.5 Å³ per formula unit, formation energy -1.172 eV/atom

Na2H14P2O13
Space group C2/c (No. 15), 124 atoms in the conventional cell
Cell: a = 13.971 Å, b = 6.889 Å, c = 13.301 Å, β = 117.57 °
Na ×8 at 0.7636 0.3825 0.7705; neighbours 6 O at 2.31–2.46 Å
P ×8 at 0.4976 0.6353 0.8599; neighbours 4 O at 1.49–1.60 Å
H ×8 at 0.7840 0.0718 0.9318; neighbours 1 O at 0.97 Å
H ×8 at 0.7120 0.6279 0.8998; neighbours 1 O at 0.98 Å
H ×8 at 0.4999 0.0167 0.8870; neighbours 1 O at 0.98 Å
H ×8 at 0.6624 0.1213 0.8776; neighbours 1 O at 0.97 Å
H ×8 at 0.5575 0.1690 0.9803; neighbours 1 O at 0.98 Å
H ×8 at 0.8214 0.7302 0.9427; neighbours 1 O at 0.97 Å
H ×8 at 0.4700 0.3234 0.8434; neighbours 1 O at 1.01 Å
O ×8 at 0.6102 0.5872 0.9460; neighbours 1 P at 1.49 Å
O ×8 at 0.9384 0.2861 0.8902; neighbours 1 P at 1.49 Å, 1 Na at 2.31 Å
O ×8 at 0.4270 0.4466 0.8159; neighbours 1 H at 1.01 Å, 1 P at 1.57 Å, 1 Na at 2.40 Å
O ×4 at 0.5000 0.7246 0.7500; neighbours 2 P at 1.60 Å
O ×8 at 0.7240 0.1174 0.8622; neighbours 2 H at 0.97 Å, 2 Na at 2.40–2.46 Å
O ×8 at 0.7697 0.6531 0.8796; neighbours 2 H at 0.97 Å, 2 Na at 2.34–2.42 Å
O ×8 at 0.5402 0.1382 0.9015; neighbours 2 H at 0.98 Å
Volume 283.7 Å³ per formula unit, formation energy -1.586 eV/atom

ZnCu3W4O16
Space group P1 (No. 1), 24 atoms in the conventional cell
Cell: a = 4.688 Å, b = 4.870 Å, c = 11.610 Å, α = 88.70 °, β = 83.84 °, γ = 88.02 °
Zn ×1 at 0.4864 0.7323 0.1565; neighbours 5 O at 2.01–2.12 Å
Cu ×1 at 0.5063 0.7441 0.6688; neighbours 6 O at 1.94–2.45 Å
Cu ×1 at 0.4907 0.2500 0.3318; neighbours 6 O at 1.95–2.37 Å
Cu ×1 at 0.5030 0.2550 0.8298; neighbours 6 O at 1.95–2.43 Å
W ×1 at 0.9727 0.7501 0.4118; neighbours 6 O at 1.77–2.22 Å
W ×1 at 0.9945 0.7598 0.9121; neighbours 6 O at 1.76–2.20 Å
W ×1 at 0.0150 0.2500 0.0895; neighbours 6 O at 1.76–2.17 Å
W ×1 at 0.0191 0.2451 0.5870; neighbours 6 O at 1.77–2.19 Å
O ×1 at 0.2568 0.5921 0.3124; neighbours 1 W at 1.83 Å, 1 Cu at 1.98 Å, 1 Zn at 2.12 Å
O ×1 at 0.2727 0.5984 0.8099; neighbours 1 W at 1.84 Å, 2 Cu at 1.98–2.00 Å
O ×1 at 0.7360 0.3974 0.1930; neighbours 1 W at 1.82 Å, 1 Cu at 2.01 Å, 1 Zn at 2.04 Å
O ×1 at 0.7370 0.4019 0.6911; neighbours 1 W at 1.85 Å, 2 Cu at 1.98 Å
O ×1 at 0.2237 0.5640 0.0498; neighbours 2 W at 1.87–2.20 Å, 1 Zn at 2.04 Å
O ×1 at 0.2148 0.5534 0.5472; neighbours 2 W at 1.81–2.22 Å, 1 Cu at 2.30 Å
O ×1 at 0.7761 0.4418 0.4548; neighbours 2 W at 1.82–2.19 Å, 1 Cu at 2.29 Å
O ×1 at 0.7921 0.4536 0.9554; neighbours 2 W at 1.83–2.17 Å, 1 Cu at 2.34 Å
O ×1 at 0.7398 0.9154 0.3195; neighbours 1 W at 1.77 Å, 1 Cu at 1.97 Å
O ×1 at 0.7589 0.9278 0.8228; neighbours 1 W at 1.76 Å, 2 Cu at 1.96–2.45 Å
O ×1 at 0.2462 0.0850 0.1805; neighbours 1 W at 1.76 Å, 1 Zn at 2.03 Å, 1 Cu at 2.37 Å
O ×1 at 0.2518 0.0731 0.6771; neighbours 1 W at 1.77 Å, 2 Cu at 1.96–2.43 Å
O ×1 at 0.7903 0.9387 0.0577; neighbours 2 W at 1.94–2.05 Å, 1 Zn at 2.01 Å
O ×1 at 0.7817 0.9270 0.5587; neighbours 1 Cu at 1.94 Å, 2 W at 1.99–2.03 Å
O ×1 at 0.2082 0.0688 0.4406; neighbours 1 Cu at 1.95 Å, 2 W at 1.99–2.03 Å
O ×1 at 0.2263 0.0752 0.9422; neighbours 1 Cu at 1.95 Å, 2 W at 1.97–2.07 Å
Volume 263.3 Å³ per formula unit, formation energy -1.863 eV/atom

Mg6NbCd
Space group Amm2 (No. 38), 16 atoms in the conventional cell
Cell: a = 4.905 Å, b = 6.202 Å, c = 10.921 Å
Mg ×4 at 0.0000 0.2478 0.4196; neighbours 8 Mg at 3.05–3.13 Å, 2 Cd at 3.10–3.18 Å, 2 Nb at 3.12–3.16 Å
Mg ×4 at 0.5000 0.7610 0.0854; neighbours 8 Mg at 2.96–3.27 Å, 2 Nb at 3.01 Å, 2 Cd at 3.07 Å
Mg ×2 at 0.5000 0.0000 0.3256; neighbours 2 Nb at 2.98 Å, 10 Mg at 3.01–3.27 Å
Mg ×2 at 0.5000 0.5000 0.3280; neighbours 2 Cd at 3.02 Å, 10 Mg at 3.08–3.18 Å
Nb ×2 at 0.0000 0.0000 0.1707; neighbours 10 Mg at 2.98–3.16 Å, 2 Cd at 3.10 Å
Cd ×2 at 0.0000 0.5000 0.1663; neighbours 10 Mg at 3.02–3.18 Å, 2 Nb at 3.10 Å
Volume 166.1 Å³ per formula unit, formation energy 0.127 eV/atom

LiDyS2
Space group P4/mmm (No. 123), 4 atoms in the conventional cell
Cell: a = 3.893 Å, c = 5.266 Å
Li ×1 at 0.0000 0.0000 0.0000; neighbours 6 S at 2.63–2.75 Å
Dy ×1 at 0.5000 0.5000 0.5000; neighbours 6 S at 2.63–2.75 Å
S ×1 at 0.0000 0.0000 0.5000; neighbours 2 Li at 2.63 Å, 4 Dy at 2.75 Å
S ×1 at 0.5000 0.5000 0.0000; neighbours 2 Dy at 2.63 Å, 4 Li at 2.75 Å
Volume 79.8 Å³ per formula unit, formation energy -2.050 eV/atom
Same arrangement of atoms: ThUN2, SrCaS2, SmUN2, LiErSe2

Y2W3Si3O12
Space group Ia-3d (No. 230), 160 atoms in the conventional cell
Cell: a = 12.608 Å
Y ×16 at 0.0000 0.0000 0.0000; neighbours 6 O at 2.22 Å
Si ×24 at 0.7500 0.1250 0.0000; neighbours 4 O at 1.64 Å
W ×24 at 0.2500 0.3750 0.5000; neighbours 8 O at 2.35–2.68 Å
O ×96 at 0.8333 0.5353 0.0445; neighbours 1 Si at 1.64 Å, 1 Y at 2.22 Å, 2 W at 2.35–2.68 Å
Volume 250.5 Å³ per formula unit, formation energy -2.079 eV/atom
Same arrangement of atoms: Y2Fe3Si3O12, Li3Ti2P3O12, Ca3Y2Si3O12, Y2Ti3Si3O12

Cs2LaBr5
Space group Pnma (No. 62), 32 atoms in the conventional cell
Cell: a = 14.023 Å, b = 9.608 Å, c = 8.778 Å
Cs ×8 at 0.1699 0.5089 0.4305; neighbours 9 Br at 3.51–4.05 Å
La ×4 at 0.4942 0.2500 0.4288; neighbours 7 Br at 2.94–3.08 Å
Br ×4 at 0.3175 0.2500 0.6091; neighbours 1 La at 2.94 Å, 4 Cs at 3.60–3.65 Å
Br ×8 at 0.4330 0.5443 0.3311; neighbours 2 La at 3.06 Å, 3 Cs at 3.81–4.05 Å
Br ×4 at 0.4896 0.2500 0.0905; neighbours 1 La at 2.97 Å, 4 Cs at 3.51–3.55 Å
Br ×4 at 0.1992 0.2500 0.1472; neighbours 1 La at 2.95 Å, 4 Cs at 3.51–3.54 Å
Volume 295.7 Å³ per formula unit, formation energy -2.225 eV/atom